## Relaxed crystal structure (computed, ±0.7 kcal/mol per atom)

K3SmB2O6
Space group Pnma (No. 62), 48 atoms in the conventional cell
Cell: a = 8.938 Å, b = 7.099 Å, c = 11.089 Å
K ×8; neighbours 8 O at 2.59–3.10 Å
K ×4; neighbours 6 O at 2.69–3.05 Å
Sm ×4; neighbours 7 O at 2.33–2.44 Å
B ×4; neighbours 3 O at 1.36–1.40 Å
B ×4; neighbours 3 O at 1.39 Å
O ×4; neighbours 1 B at 1.37 Å, 1 Sm at 2.43 Å, 3 K at 2.59–2.69 Å
O ×8; neighbours 1 B at 1.39 Å, 1 Sm at 2.35 Å, 5 K at 3.02–3.10 Å
O ×4; neighbours 1 B at 1.36 Å, 1 Sm at 2.44 Å, 3 K at 2.61–2.74 Å
O ×4; neighbours 1 B at 1.39 Å, 1 Sm at 2.33 Å, 4 K at 2.73 Å
O ×4; neighbours 1 B at 1.40 Å, 2 Sm at 2.41 Å, 2 K at 2.63 Å
Volume 175.9 Å³ per formula unit, formation energy -763 kcal/mol